# Relaxed crystal structures (computed, machine-learned potential, ±0.05 eV/atom)

### CaRe2H6CN2O10
Space group P-1 (No. 2), 44 atoms in the conventional cell
Cell: a = 7.234 Å, b = 9.023 Å, c = 9.160 Å, α = 111.78 °, β = 91.01 °, γ = 105.25 °
Ca ×2 at 0.4251 0.7855 0.5180; neighbours 8 O at 2.37–2.55 Å
Re ×2 at 0.1622 0.3849 0.6401; neighbours 4 O at 1.72–1.74 Å
Re ×2 at 0.2835 0.3273 0.1678; neighbours 4 O at 1.72 Å
H ×2 at 0.1495 0.7082 0.0113; neighbours 1 N at 1.01 Å
H ×2 at 0.3705 0.7149 0.0925; neighbours 1 N at 1.01 Å
H ×2 at 0.9683 0.8713 0.1740; neighbours 1 N at 1.01 Å
H ×2 at 0.0775 0.0130 0.3630; neighbours 1 N at 1.01 Å
H ×2 at 0.1698 0.8456 0.7784; neighbours 1 O at 0.97 Å
H ×2 at 0.3180 0.0199 0.8194; neighbours 1 O at 0.97 Å
C ×2 at 0.2416 0.8715 0.2424; neighbours 1 O at 1.27 Å, 2 N at 1.33 Å
N ×2 at 0.2571 0.7615 0.1023; neighbours 2 H at 1.01 Å, 1 C at 1.33 Å
N ×2 at 0.0794 0.9182 0.2615; neighbours 2 H at 1.01 Å, 1 C at 1.34 Å
O ×2 at 0.2826 0.5335 0.5707; neighbours 1 Re at 1.73 Å, 1 Ca at 2.46 Å
O ×2 at 0.2512 0.2137 0.5644; neighbours 1 Re at 1.74 Å, 1 Ca at 2.47 Å
O ×2 at 0.9183 0.3243 0.5749; neighbours 1 Re at 1.73 Å, 1 Ca at 2.43 Å
O ×2 at 0.1973 0.4654 0.8435; neighbours 1 Re at 1.72 Å
O ×2 at 0.3928 0.5405 0.2554; neighbours 1 Re at 1.73 Å, 1 Ca at 2.55 Å
O ×2 at 0.3695 0.2302 0.2727; neighbours 1 Re at 1.72 Å, 1 Ca at 2.47 Å
O ×2 at 0.0350 0.2845 0.1656; neighbours 1 Re at 1.73 Å
O ×2 at 0.3316 0.2459 0.9743; neighbours 1 Re at 1.73 Å
O ×2 at 0.2698 0.9091 0.7379; neighbours 2 H at 0.97 Å, 1 Ca at 2.37 Å
O ×2 at 0.3767 0.9297 0.3563; neighbours 1 C at 1.27 Å, 2 Ca at 2.38–2.41 Å
Volume 265.6 Å³ per formula unit, formation energy -1.369 eV/atom

### CaH8C6N2S2O8
Space group P-1 (No. 2), 54 atoms in the conventional cell
Cell: a = 7.018 Å, b = 7.921 Å, c = 11.468 Å, α = 92.92 °, β = 100.94 °, γ = 111.23 °
Ca ×2 at 0.0635 0.2139 0.9214; neighbours 7 O at 2.33–2.54 Å
H ×2 at 0.3468 0.7921 0.2183; neighbours 1 O at 0.98 Å
H ×2 at 0.6246 0.6194 0.2304; neighbours 1 O at 0.97 Å
H ×2 at 0.3653 0.0555 0.0657; neighbours 1 O at 0.98 Å
H ×2 at 0.3070 0.1747 0.7414; neighbours 1 O at 0.97 Å
H ×2 at 0.2630 0.6097 0.0155; neighbours 1 O at 0.97 Å
H ×2 at 0.7241 0.0490 0.0630; neighbours 1 O at 0.98 Å
H ×2 at 0.2056 0.5837 0.1845; neighbours 1 O at 0.97 Å
H ×2 at 0.7390 0.3807 0.1194; neighbours 1 O at 0.97 Å
C ×2 at 0.4754 0.4358 0.5392; neighbours 1 N at 1.36 Å, 1 C at 1.39 Å, 1 S at 1.72 Å
C ×2 at 0.6416 0.1144 0.2757; neighbours 2 O at 1.25 Å, 1 C at 1.50 Å
C ×2 at 0.7864 0.2701 0.3688; neighbours 1 N at 1.31 Å, 1 C at 1.50 Å, 1 S at 1.74 Å
C ×2 at 0.3044 0.3349 0.3327; neighbours 1 N at 1.31 Å, 1 C at 1.50 Å, 1 S at 1.73 Å
C ×2 at 0.1713 0.2257 0.2155; neighbours 2 O at 1.25 Å, 1 C at 1.50 Å
C ×2 at 0.0068 0.5401 0.4476; neighbours 1 N at 1.36 Å, 1 C at 1.39 Å, 1 S at 1.72 Å
S ×2 at 0.2997 0.2302 0.4614; neighbours 2 C at 1.72 Å
S ×2 at 0.1762 0.7642 0.4813; neighbours 2 C at 1.72–1.74 Å
N ×2 at 0.4277 0.5077 0.3435; neighbours 2 C at 1.31–1.36 Å
N ×2 at 0.1099 0.5668 0.6566; neighbours 2 C at 1.31–1.36 Å
O ×2 at 0.1585 0.3138 0.1286; neighbours 1 C at 1.25 Å, 1 Ca at 2.35 Å
O ×2 at 0.4355 0.0363 0.6873; neighbours 1 C at 1.25 Å
O ×2 at 0.2373 0.0068 0.0019; neighbours 2 H at 0.98 Å, 2 Ca at 2.49–2.54 Å
O ×2 at 0.2707 0.2668 0.7803; neighbours 2 H at 0.97 Å, 1 Ca at 2.33 Å
O ×2 at 0.7631 0.4645 0.0599; neighbours 2 H at 0.97 Å, 1 Ca at 2.37 Å
O ×2 at 0.2222 0.7040 0.1623; neighbours 2 H at 0.97 Å, 1 Ca at 2.38 Å
O ×2 at 0.0866 0.0572 0.2168; neighbours 1 C at 1.25 Å, 1 Ca at 2.37 Å
O ×2 at 0.6112 0.1473 0.1688; neighbours 1 C at 1.26 Å
Volume 289.2 Å³ per formula unit, formation energy -0.929 eV/atom

### CaH20C4N2S4O12
Space group P-1 (No. 2), 43 atoms in the conventional cell
Cell: a = 7.691 Å, b = 8.147 Å, c = 8.374 Å, α = 71.13 °, β = 75.39 °, γ = 63.25 °
Ca ×1 at 0.5000 0.0000 0.5000; neighbours 6 O at 2.32–2.34 Å
H ×2 at 0.8011 0.1587 0.9639; neighbours 1 C at 1.09 Å
H ×2 at 0.9882 0.4932 0.7959; neighbours 1 C at 1.09 Å
H ×2 at 0.8410 0.9407 0.9195; neighbours 1 C at 1.09 Å
H ×2 at 0.6129 0.0700 0.0298; neighbours 1 C at 1.09 Å
H ×2 at 0.1908 0.2975 0.7277; neighbours 1 C at 1.09 Å
H ×2 at 0.1469 0.5357 0.6040; neighbours 1 C at 1.09 Å
H ×2 at 0.2016 0.8797 0.7195; neighbours 1 O at 0.97 Å
H ×2 at 0.5918 0.5982 0.6930; neighbours 1 O at 0.98 Å
H ×2 at 0.3377 0.3102 0.2148; neighbours 1 O at 0.97 Å
H ×2 at 0.0667 0.0823 0.6319; neighbours 1 O at 0.97 Å
C ×2 at 0.7348 0.0809 0.9338; neighbours 3 H at 1.09 Å, 1 S at 1.75 Å
C ×2 at 0.1371 0.4448 0.7307; neighbours 3 H at 1.09 Å, 1 S at 1.75 Å
S ×2 at 0.6451 0.2078 0.7375; neighbours 2 O at 1.44–1.46 Å, 1 N at 1.58 Å, 1 C at 1.75 Å
S ×2 at 0.2815 0.4620 0.8516; neighbours 2 O at 1.44 Å, 1 N at 1.60 Å, 1 C at 1.75 Å
N ×2 at 0.4971 0.4163 0.7499; neighbours 2 S at 1.58 Å
O ×2 at 0.1920 0.7757 0.3872; neighbours 1 S at 1.44 Å
O ×2 at 0.5478 0.1059 0.7052; neighbours 1 S at 1.46 Å, 1 Ca at 2.32 Å
O ×2 at 0.3643 0.3007 0.3257; neighbours 2 H at 0.97 Å, 1 Ca at 2.32 Å
O ×2 at 0.2799 0.3266 0.0141; neighbours 1 S at 1.45 Å
O ×2 at 0.2044 0.6573 0.8598; neighbours 1 S at 1.44 Å
O ×2 at 0.7997 0.9960 0.3421; neighbours 2 H at 0.97 Å, 1 Ca at 2.34 Å
Volume 439.8 Å³ per formula unit, formation energy -0.855 eV/atom

### Na2CaH4C2O8
Space group Fdd2 (No. 43), 136 atoms in the conventional cell
Cell: a = 11.223 Å, b = 19.918 Å, c = 5.990 Å
Na ×16 at 0.1847 0.6384 0.2589; neighbours 7 O at 2.27–2.94 Å
Ca ×8 at 0.2500 0.7500 0.7511; neighbours 8 O at 2.41–2.52 Å
H ×16 at 0.3619 0.9773 0.0330; neighbours 1 O at 0.98 Å
H ×16 at 0.2772 0.5118 0.7044; neighbours 1 O at 0.98 Å
C ×16 at 0.3333 0.8861 0.7591; neighbours 3 O at 1.28–1.30 Å
O ×16 at 0.2542 0.8658 0.6215; neighbours 1 C at 1.28 Å, 2 Na at 2.27 Å, 1 Ca at 2.43 Å
O ×16 at 0.3799 0.8440 0.8950; neighbours 1 C at 1.28 Å, 2 Na at 2.32–2.36 Å, 1 Ca at 2.52 Å
O ×16 at 0.3651 0.9487 0.7630; neighbours 1 C at 1.30 Å, 1 Ca at 2.41 Å, 1 Na at 2.94 Å
O ×16 at 0.1083 0.7556 0.4368; neighbours 2 H at 0.98 Å, 1 Ca at 2.47 Å, 2 Na at 2.71–2.72 Å
Volume 167.4 Å³ per formula unit, formation energy -1.844 eV/atom

### Ca3Ni2H8C10S8O26
Space group Ccce (No. 68), 228 atoms in the conventional cell, origin choice 2
Cell: a = 22.263 Å, b = 22.866 Å, c = 6.962 Å
Ca ×8 at 0.5000 0.1108 0.2500; neighbours 8 O at 2.35–2.49 Å
Ca ×4 at 0.5000 0.2500 0.7500; neighbours 8 O at 2.39–2.75 Å
Ni ×8 at 0.2500 0.5000 0.2918; neighbours 4 S at 2.17–2.19 Å
H ×16 at 0.5329 0.0476 0.8941; neighbours 1 O at 0.98 Å
H ×16 at 0.5748 0.0993 0.9099; neighbours 1 O at 0.96 Å
C ×16 at 0.6139 0.0257 0.3079; neighbours 1 O at 1.24 Å, 1 C at 1.53 Å, 1 S at 1.70 Å
C ×16 at 0.6422 0.0865 0.2944; neighbours 1 O at 1.24 Å, 1 C at 1.53 Å, 1 S at 1.70 Å
C ×8 at 0.5000 0.2500 0.3599; neighbours 2 O at 1.26 Å, 1 C at 1.53 Å
S ×16 at 0.6591 0.9659 0.2940; neighbours 1 C at 1.70 Å, 1 Ni at 2.17 Å
S ×16 at 0.7183 0.0907 0.2893; neighbours 1 C at 1.70 Å, 1 Ni at 2.19 Å
O ×16 at 0.5584 0.0238 0.3257; neighbours 1 C at 1.24 Å, 1 Ca at 2.43 Å
O ×16 at 0.6073 0.1287 0.2885; neighbours 1 C at 1.24 Å, 1 Ca at 2.44 Å
O ×16 at 0.4977 0.2018 0.4457; neighbours 1 C at 1.26 Å, 2 Ca at 2.39–2.49 Å
O ×16 at 0.5342 0.0879 0.9395; neighbours 2 H at 0.96 Å, 1 Ca at 2.35 Å
O ×16 at 0.6045 0.1860 0.7358; neighbours 1 O at 1.21 Å, 1 Ca at 2.75 Å
O ×8 at 0.6306 0.2500 0.2500
O ×16 at 0.6520 0.1880 0.6528; neighbours 1 O at 1.21 Å
Volume 886.0 Å³ per formula unit, formation energy -0.825 eV/atom

### CaH2C2O4
Space group Pbca (No. 61), 72 atoms in the conventional cell
Cell: a = 6.227 Å, b = 13.075 Å, c = 10.242 Å
Ca ×8 at 0.5324 0.3937 0.6356; neighbours 7 O at 2.32–2.53 Å
H ×8 at 0.9749 0.2048 0.6520; neighbours 1 C at 1.10 Å
H ×8 at 0.5283 0.3885 0.0969; neighbours 1 C at 1.10 Å
C ×8 at 0.1344 0.2670 0.1250; neighbours 1 H at 1.10 Å, 2 O at 1.25–1.27 Å
C ×8 at 0.8492 0.9479 0.1100; neighbours 1 H at 1.10 Å, 2 O at 1.26 Å
O ×8 at 0.8685 0.4892 0.7021; neighbours 1 C at 1.26 Å, 2 Ca at 2.32–2.53 Å
O ×8 at 0.2207 0.2035 0.2024; neighbours 1 C at 1.27 Å, 2 Ca at 2.40–2.42 Å
O ×8 at 0.6939 0.5486 0.5318; neighbours 1 C at 1.26 Å, 2 Ca at 2.34–2.50 Å
O ×8 at 0.2180 0.2985 0.0219; neighbours 1 C at 1.25 Å, 1 Ca at 2.34 Å
Volume 104.2 Å³ per formula unit, formation energy -1.643 eV/atom

### CaH2CO4
Space group P3_1 (No. 144), 72 atoms in the conventional cell
Cell: a = 10.459 Å, c = 7.515 Å
Ca ×3 at 0.8510 0.4266 0.3297
Ca ×3 at 0.1848 0.0843 0.3545
Ca ×3 at 0.5180 0.7607 0.3415
H ×3 at 0.0056 0.5468 0.9219
H ×3 at 0.8835 0.6635 0.5806
H ×3 at 0.8777 0.2132 0.0914
H ×3 at 0.9988 0.4475 0.7647
H ×3 at 0.1254 0.3269 0.4307
H ×3 at 0.2254 0.3349 0.5875
C ×3 at 0.4364 0.5925 0.7134
C ×3 at 0.0971 0.9193 0.7277
C ×3 at 0.7474 0.2355 0.6288
O ×3 at 0.7286 0.3926 0.8797
O ×3 at 0.1410 0.2650 0.5156
O ×3 at 0.2100 0.9727 0.6220
O ×3 at 0.6939 0.5815 0.9299
O ×3 at 0.8753 0.5697 0.0699
O ×3 at 0.5484 0.6461 0.6077
O ×3 at 0.7971 0.1992 0.1709
O ×3 at 0.2773 0.6027 0.4596
O ×3 at 0.7530 0.9734 0.4263
O ×3 at 0.0682 0.5287 0.8408
O ×3 at 0.0851 0.6327 0.4142
O ×3 at 0.0606 0.0032 0.8078
Volume 79.1 Å³ per formula unit, formation energy -1.998 eV/atom

### CaH2C2O5
Space group P2_1/c (No. 14), 80 atoms in the conventional cell
Cell: a = 6.264 Å, b = 14.503 Å, c = 10.054 Å, β = 109.61 °
Ca ×4 at 0.9898 0.1227 0.4346
Ca ×4 at 0.0408 0.6237 0.4475
H ×4 at 0.5285 0.6188 0.5661
H ×4 at 0.4811 0.1336 0.5483
H ×4 at 0.5128 0.3778 0.2886
H ×4 at 0.3841 0.2770 0.0893
C ×4 at 0.4875 0.8726 0.8200
C ×4 at 0.9994 0.5728 0.7507
C ×4 at 0.5570 0.8839 0.6877
C ×4 at 0.9738 0.3199 0.2433
O ×4 at 0.9897 0.5346 0.6372
O ×4 at 0.5810 0.3954 0.3871
O ×4 at 0.3992 0.8947 0.5730
O ×4 at 0.6154 0.8434 0.3990
O ×4 at 0.7643 0.8782 0.7058
O ×4 at 0.9896 0.5346 0.8601
O ×4 at 0.6445 0.6468 0.4325
O ×4 at 0.9654 0.2189 0.8528
O ×4 at 0.0368 0.7819 0.3708
O ×4 at 0.2820 0.8797 0.8041
Volume 107.6 Å³ per formula unit, formation energy -1.785 eV/atom

### CaH2C2O4
Space group P4_32_12 (No. 96), 36 atoms in the conventional cell
Cell: a = 6.794 Å, c = 9.040 Å
Ca ×4 at 0.7887 0.7887 0.0000
H ×8 at 0.1160 0.6707 0.6825
C ×8 at 0.2992 0.8164 0.9254
O ×8 at 0.3753 0.2823 0.7894
O ×8 at 0.0569 0.2790 0.7414
Volume 104.3 Å³ per formula unit, formation energy -1.638 eV/atom

### CaH6C2O7
Space group P-1 (No. 2), 32 atoms in the conventional cell
Cell: a = 6.098 Å, b = 7.068 Å, c = 8.392 Å, α = 76.08 °, β = 69.71 °, γ = 69.56 °
Ca ×2 at 0.0958 0.2734 0.6918
H ×2 at 0.7382 0.0177 0.5799
H ×2 at 0.2920 0.8526 0.8733
H ×2 at 0.7927 0.9993 0.9189
H ×2 at 0.1543 0.2099 0.3408
H ×2 at 0.4620 0.8692 0.6881
H ×2 at 0.6316 0.1879 0.8271
C ×2 at 0.5815 0.4242 0.5549
C ×2 at 0.0602 0.3986 0.0497
O ×2 at 0.7807 0.8764 0.5651
O ×2 at 0.7593 0.1473 0.8835
O ×2 at 0.2913 0.9043 0.7554
O ×2 at 0.0672 0.4086 0.1947
O ×2 at 0.2315 0.5371 0.4502
O ×2 at 0.4897 0.7267 0.3590
O ×2 at 0.8599 0.7566 0.0235
Volume 157.5 Å³ per formula unit, formation energy -1.531 eV/atom